Crystal structures of CeZn3 (computed, ±7 meV/atom)

a) Cmcm, 78.0 Å³ per formula unit, relative energy 0 meV/atom
   Ce: 15 Zn at 3.06–3.47 Å, 8 Ce at 3.88–5.07 Å
   Zn: 5 Zn at 2.51–2.75 Å, 5 Ce at 3.06–3.47 Å
   Zn: 6 Zn at 2.74 Å, 5 Ce at 3.08–3.44 Å

b) Pnma, 78.0 Å³ per formula unit, relative energy 0 meV/atom
   Ce: 15 Zn at 3.06–3.47 Å, 8 Ce at 3.88–5.08 Å
   Zn: 5 Zn at 2.51–2.75 Å, 5 Ce at 3.07–3.47 Å
   Zn: 5 Zn at 2.51–2.75 Å, 5 Ce at 3.06–3.46 Å
   Zn: 6 Zn at 2.74 Å, 5 Ce at 3.08–3.46 Å

---

Relaxed crystal structure (±0.05 eV per atom)

### CeCo2Zn
Space group P6_3/mmc (No. 194), 24 atoms in the conventional cell
Cell: a = 5.162 Å, c = 16.214 Å
Ce ×4 at 0.6667 0.3333 0.0462; neighbours 9 Co at 2.88–3.15 Å, 3 Zn at 3.07 Å, 4 Ce at 3.30–3.34 Å
Ce ×2 at 0.6667 0.3333 0.2500; neighbours 6 Zn at 2.98 Å, 12 Co at 3.28 Å, 2 Ce at 3.30 Å
Zn ×2 at 0.0000 0.0000 0.7500; neighbours 6 Co at 2.52 Å, 3 Zn at 2.98 Å, 3 Ce at 2.98 Å
Zn ×2 at 0.6667 0.3333 0.7500; neighbours 6 Co at 2.50 Å, 3 Ce at 2.98 Å, 3 Zn at 2.98 Å
Zn ×2 at 0.0000 0.0000 0.5000; neighbours 6 Co at 2.53 Å, 6 Ce at 3.07 Å
Co ×12 at 0.3366 0.1683 0.6253; neighbours 3 Zn at 2.50–2.53 Å, 4 Co at 2.56–2.61 Å, 5 Ce at 2.88–3.28 Å
Volume 62.4 Å³ per formula unit, formation energy -0.86 eV per formula unit
Same arrangement of atoms: LuNi2Ga, CeNi2Zn, LaCo2Zn, SmCo2Zn

---

Crystal structures of Ba2CeZrO6 (±6 kJ/mol)

A) P4/mmm, 159.7 Å³ per formula unit, energy above the lowest 23.4 kJ/mol; a = 4.294 Å, c = 8.659 Å
   Ba (0.000, 0.000, 0.263): 12 O at 2.97–3.13 Å
   Ce (0.500, 0.500, 0.000): 6 O at 2.15–2.27 Å
   Zr (0.500, 0.500, 0.500): 6 O at 2.06–2.15 Å
   O (0.500, 0.500, 0.263): 1 Zr at 2.06 Å, 1 Ce at 2.27 Å, 4 Ba at 3.04 Å
   O (0.500, 0.000, 0.000): 2 Ce at 2.15 Å, 4 Ba at 3.13 Å
   O (0.500, 0.000, 0.500): 2 Zr at 2.15 Å, 4 Ba at 2.97 Å
B) Fm-3m, 159.0 Å³ per formula unit, energy above the lowest 5.9 kJ/mol; a = 8.600 Å
   Ba (0.750, 0.250, 0.750): 12 O at 3.04 Å
   Ce (0.000, 0.000, 0.000): 6 O at 2.21 Å
   Zr (0.000, 0.500, 0.000): 6 O at 2.09 Å
   O (0.757, 0.500, 0.000): 1 Zr at 2.09 Å, 1 Ce at 2.21 Å, 4 Ba at 3.04 Å
C) P4/mmm, 159.2 Å³ per formula unit, energy above the lowest 17.5 kJ/mol; a = 6.087 Å, c = 4.296 Å
   Ba (0.500, 0.000, 0.500): 12 O at 3.04 Å
   Ce (0.000, 0.000, 0.000): 6 O at 2.15–2.22 Å
   Zr (0.500, 0.500, 0.000): 6 O at 2.08–2.15 Å
   O (0.258, 0.258, 0.000): 1 Zr at 2.08 Å, 1 Ce at 2.22 Å, 4 Ba at 3.04 Å
   O (0.000, 0.000, 0.500): 2 Ce at 2.15 Å, 4 Ba at 3.04 Å
   O (0.500, 0.500, 0.500): 2 Zr at 2.15 Å, 4 Ba at 3.04 Å
D) Pn-3, 158.1 Å³ per formula unit, energy above the lowest 0.0 kJ/mol; a = 8.583 Å; origin choice 2
   Ba (0.250, 0.250, 0.250): 12 O at 3.03 Å
   Ba (0.750, 0.750, 0.250): 12 O at 2.79–3.28 Å
   Ce (0.500, 0.500, 0.500): 6 O at 2.22 Å
   Zr (0.000, 0.000, 0.000): 6 O at 2.10 Å
   O (0.981, 0.021, 0.243): 1 Zr at 2.10 Å, 1 Ce at 2.22 Å, 4 Ba at 2.79–3.28 Å

---

Crystal structures of Ce2ZrO6 (±7 meV/atom)

a) I4/mmm, 110.6 Å³ per formula unit, energy above the lowest 13 meV/atom; a = 3.731 Å, c = 15.898 Å
   Ce: 8 O at 2.31 Å
   Zr: 8 O at 2.24 Å
   O: 0 to 2 Zr at 2.24 Å, 2 to 4 Ce at 2.31 Å
b) C2, 110.8 Å³ per formula unit, energy above the lowest 11 meV/atom; a = 11.836 Å, b = 5.280 Å, c = 7.484 Å, β = 108.6 °
   Ce: 8 O at 2.26–2.39 Å
   Zr: 8 O at 2.18–2.31 Å
   O: 1 to 2 Zr at 2.18–2.31 Å, 2 to 3 Ce at 2.26–2.39 Å
c) P-3m1, 110.7 Å³ per formula unit, energy above the lowest 0 meV/atom; a = 3.752 Å, c = 9.082 Å
   Ce: 8 O at 2.30–2.38 Å
   Zr: 8 O at 2.14–2.26 Å
   O: 0 to 3 Zr at 2.14–2.26 Å, 1 to 4 Ce at 2.30–2.38 Å
d) Immm, 110.6 Å³ per formula unit, energy above the lowest 7 meV/atom; a = 3.748 Å, b = 5.285 Å, c = 11.172 Å
   Ce: 8 O at 2.31–2.34 Å
   Zr: 8 O at 2.21–2.25 Å
   O: 1 to 2 Zr at 2.21–2.25 Å, 2 to 3 Ce at 2.31–2.34 Å

---

Crystal structures of Mg14CeZr (±2 kcal/mol)

a) Amm2, 374.9 Å³ per formula unit, energy above the lowest 0.0 kcal/mol; a = 10.410 Å, b = 6.235 Å, c = 11.553 Å
   Ce: 2 Zr at 3.12 Å, 10 Mg at 3.25–3.31 Å
   Mg: 8 to 12 Mg at 3.09–3.33 Å, 0 to 2 Zr at 3.15–3.37 Å, 0 to 2 Ce at 3.25–3.31 Å
   Zr: 2 Ce at 3.12 Å, 10 Mg at 3.15–3.37 Å
b) P-6m2, 379.2 Å³ per formula unit, energy above the lowest 3.1 kcal/mol; a = 6.550 Å, c = 10.207 Å
   Ce: 12 Mg at 3.25–3.28 Å
   Mg: 10 to 12 Mg at 3.11–3.43 Å, 0 to 2 Zr at 3.11–3.27 Å, 0 to 2 Ce at 3.25–3.28 Å
   Zr: 12 Mg at 3.11–3.27 Å

---

Crystal structures of Sr2CeZrO6 (±1.5 kcal/mol)

A) Pn-3, 149.1 Å³ per formula unit, energy above the lowest 0.0 kcal/mol; a = 8.416 Å; origin choice 2
   Sr (0.250, 0.250, 0.250): 12 O at 2.97 Å
   Sr (0.750, 0.750, 0.250): 8 O at 2.51–3.06 Å
   Ce (0.500, 0.500, 0.500): 6 O at 2.22 Å
   Zr (0.000, 0.000, 0.000): 6 O at 2.09 Å
   O (0.964, 0.043, 0.242): 1 Zr at 2.09 Å, 1 Ce at 2.22 Å, 3 Sr at 2.51–3.06 Å
B) Fm-3m, 154.1 Å³ per formula unit, energy above the lowest 18.6 kcal/mol; a = 8.511 Å
   Sr (0.750, 0.250, 0.750): 12 O at 3.01 Å
   Ce (0.500, 0.500, 0.000): 6 O at 2.19 Å
   Zr (0.000, 0.500, 0.000): 6 O at 2.07 Å
   O (0.757, 0.500, 0.000): 1 Zr at 2.07 Å, 1 Ce at 2.19 Å, 4 Sr at 3.01 Å

---

Crystal structures of CeZrO4 (±0.9 kcal/mol)

A) I4_1md, 72.2 Å³ per formula unit, energy above the lowest 1.6 kcal/mol; a = 7.399 Å, c = 10.556 Å
   Ce (0.000, 0.249, 0.374): 8 O at 2.23–2.43 Å
   Zr (0.500, 0.756, 0.377): 8 O at 2.10–2.46 Å
   O (0.740, 0.741, 0.265): 2 Zr at 2.14–2.30 Å, 2 Ce at 2.25–2.42 Å
   O (0.000, 0.000, 0.493): 2 Ce at 2.23 Å, 2 Zr at 2.29 Å
   O (0.500, 0.500, 0.476): 2 Zr at 2.16 Å, 2 Ce at 2.43 Å
   O (0.000, 0.000, 0.241): 4 Ce at 2.23–2.32 Å
   O (0.500, 0.500, 0.229): 4 Zr at 2.10–2.46 Å
B) Fd-3m, 71.5 Å³ per formula unit, energy above the lowest 2.2 kcal/mol; a = 10.459 Å; origin choice 2
   Ce (0.000, 0.000, 0.500): 8 O at 2.26–2.32 Å
   Zr (0.500, 0.500, 0.000): 8 O at 2.21–2.26 Å
   O (0.125, 0.125, 0.625): 4 Ce at 2.26 Å
   O (0.875, 0.875, 0.634): 2 Zr at 2.21 Å, 2 Ce at 2.32 Å
   O (0.875, 0.875, 0.875): 4 Zr at 2.26 Å
C) P4/nbm, 73.3 Å³ per formula unit, energy above the lowest 0.0 kcal/mol; a = 5.298 Å, c = 5.225 Å; origin choice 2
   Ce (0.750, 0.750, 0.000): 8 O at 2.32 Å
   Zr (0.250, 0.750, 0.500): 8 O at 2.06–2.48 Å
   O (0.465, 0.535, 0.744): 2 Zr at 2.06–2.48 Å, 2 Ce at 2.32 Å
D) R-3m, 71.5 Å³ per formula unit, energy above the lowest 1.9 kcal/mol; a = 3.720 Å, c = 17.900 Å
   Ce (0.667, 0.333, 0.833): 8 O at 2.30–2.32 Å
   Zr (0.333, 0.667, 0.667): 8 O at 2.16–2.25 Å
   O (0.667, 0.333, 0.963): 3 Zr at 2.25 Å, 1 Ce at 2.32 Å
   O (0.333, 0.667, 0.787): 1 Zr at 2.16 Å, 3 Ce at 2.30 Å

---

Relaxed crystal structures (±5 kJ/mol per atom)

Ba2CeZrO6
Space group Pn-3 (No. 201), 40 atoms in the conventional cell
Cell: a = 8.583 Å
Ba ×2; neighbours 12 O at 3.03 Å
Ba ×6; neighbours 12 O at 2.79–3.28 Å
Ce ×4; neighbours 6 O at 2.22 Å
Zr ×4; neighbours 6 O at 2.10 Å
O ×24; neighbours 1 Zr at 2.10 Å, 1 Ce at 2.22 Å, 4 Ba at 2.79–3.28 Å
Volume 158.1 Å³ per formula unit, formation energy -3449 kJ/mol
Same arrangement of atoms: Sr2TbNbO6, Ba2GdWO6, Ba2PrHfO6, Ba2TbCeO6

FeH9C4N3O6
Space group Pnna (No. 52), 92 atoms in the conventional cell
Cell: a = 8.279 Å, b = 11.682 Å, c = 8.965 Å
Fe ×4; neighbours 6 O at 2.11–2.13 Å
H ×4; neighbours 1 C at 1.09 Å
H ×8; neighbours 1 N at 1.02 Å
H ×8; neighbours 1 N at 1.01 Å
H ×8; neighbours 1 C at 1.10 Å
H ×8; neighbours 1 N at 1.02 Å
C ×4; neighbours 1 H at 1.09 Å, 2 O at 1.26 Å
C ×8; neighbours 1 H at 1.10 Å, 2 O at 1.26 Å
C ×4; neighbours 3 N at 1.33 Å
N ×8; neighbours 2 H at 1.01 Å, 1 C at 1.33 Å
N ×4; neighbours 2 H at 1.02 Å, 1 C at 1.33 Å
O ×8; neighbours 1 C at 1.26 Å, 1 Fe at 2.13 Å
O ×8; neighbours 1 C at 1.26 Å, 1 Fe at 2.11 Å
O ×8; neighbours 1 C at 1.26 Å, 1 Fe at 2.13 Å
Volume 216.7 Å³ per formula unit, formation energy -1694 kJ/mol

CoNiAs4
Space group P2/m (No. 10), 6 atoms in the conventional cell
Cell: a = 4.900 Å, b = 3.315 Å, c = 5.797 Å, β = 90.07 °
Co ×1; neighbours 6 As at 2.31–2.35 Å, 2 Co at 3.32 Å
Ni ×1; neighbours 6 As at 2.35–2.38 Å
As ×2; neighbours 1 Co at 2.31 Å, 2 Ni at 2.38 Å, 1 As at 2.45 Å
As ×2; neighbours 1 Ni at 2.35 Å, 2 Co at 2.35 Å, 1 As at 2.44 Å
Volume 94.2 Å³ per formula unit, formation energy -192 kJ/mol

TlCr3O8
Space group C2/m (No. 12), 24 atoms in the conventional cell
Cell: a = 8.502 Å, b = 5.477 Å, c = 7.684 Å, β = 96.52 °
Tl ×2; neighbours 6 O at 2.79–2.97 Å
Cr ×2; neighbours 6 O at 1.94 Å
Cr ×4; neighbours 4 O at 1.61–1.68 Å
O ×4; neighbours 2 Cr at 1.64–1.94 Å
O ×4; neighbours 1 Cr at 1.61 Å, 1 Tl at 2.97 Å
O ×8; neighbours 2 Cr at 1.68–1.95 Å, 1 Tl at 2.79 Å
Volume 177.8 Å³ per formula unit, formation energy -1987 kJ/mol

---

Crystal structures of BaSrCeZrO6 (±1.5 kcal/mol)

A) P-1, 152.3 Å³ per formula unit, relative energy 0.0 kcal/mol; a = 5.989 Å, b = 6.004 Å, c = 8.470 Å, α = 89.8 °, β = 89.8 °, γ = 89.7 °
   Ba: 12 O at 2.68–3.60 Å
   Sr: 8 O at 2.54–3.09 Å
   Ce: 6 O at 2.22–2.24 Å
   Zr: 6 O at 2.09–2.11 Å
   O: 1 Zr at 2.09–2.11 Å, 1 Ce at 2.22–2.24 Å, 1 to 2 Sr at 2.54–3.09 Å, 2 Ba at 2.68–3.60 Å

B) F-43m, 156.6 Å³ per formula unit, relative energy 12.4 kcal/mol; a = 8.556 Å
   Ba: 12 O at 3.03 Å
   Sr: 12 O at 3.03 Å
   Ce: 6 O at 2.20 Å
   Zr: 6 O at 2.08 Å
   O: 1 Zr at 2.08 Å, 1 Ce at 2.20 Å, 2 Ba at 3.03 Å, 2 Sr at 3.03 Å

C) P222, 152.8 Å³ per formula unit, relative energy 1.2 kcal/mol; a = 8.450 Å, b = 8.503 Å, c = 8.508 Å
   Ba: 12 O at 2.71–3.48 Å
   Sr: 8 to 12 O at 2.51–3.30 Å
   Ce: 6 O at 2.20–2.24 Å
   Zr: 6 O at 2.08–2.11 Å
   O: 1 Zr at 2.08–2.11 Å, 1 Ce at 2.20–2.24 Å, 1 to 2 Sr at 2.51–3.30 Å, 1 to 3 Ba at 2.71–3.48 Å

---

Crystal structures of BaCaCeZrO6 (±6 kJ/mol)

a) P222, 148.2 Å³ per formula unit, energy above the lowest 0.0 kJ/mol; a = 8.378 Å, b = 8.394 Å, c = 8.428 Å
   Ba: 12 O at 2.64–3.57 Å
   Ca: 4 to 8 O at 2.36–3.15 Å
   Ce: 6 O at 2.19–2.25 Å
   Zr: 6 O at 2.07–2.12 Å
   O: 1 Zr at 2.07–2.12 Å, 1 Ce at 2.19–2.25 Å, 1 to 3 Ba at 2.64–3.57 Å, 1 to 2 Ca at 2.36–3.15 Å
b) F-43m, 155.3 Å³ per formula unit, energy above the lowest 114.5 kJ/mol; a = 8.532 Å
   Ba: 12 O at 3.02 Å
   Ca: 12 O at 3.02 Å
   Ce: 6 O at 2.19 Å
   Zr: 6 O at 2.07 Å
   O: 1 Zr at 2.07 Å, 1 Ce at 2.19 Å, 2 Ca at 3.02 Å, 2 Ba at 3.02 Å
c) P-1, 148.2 Å³ per formula unit, energy above the lowest 3.0 kJ/mol; a = 5.910 Å, b = 5.914 Å, c = 8.480 Å, α = 89.9 °, β = 89.9 °, γ = 89.7 °
   Ba: 10 O at 2.68–3.16 Å
   Ca: 6 O at 2.39–3.01 Å
   Ce: 6 O at 2.19–2.27 Å
   Zr: 6 O at 2.07–2.13 Å
   O: 1 Zr at 2.07–2.13 Å, 1 Ce at 2.19–2.27 Å, 0 to 2 Ca at 2.39–3.01 Å, 1 to 2 Ba at 2.68–3.16 Å